Crystal structures (calculated, machine-learned potential, ±1.5 kcal/mol per atom)

CaTe
Space group P6_3/mmc (No. 194), 4 atoms in the conventional cell
Cell: a = 4.413 Å, c = 7.576 Å
Ca ×2 at 0.0000 0.0000 0.5000; neighbours 6 Te at 3.17 Å, 2 Ca at 3.79 Å
Te ×2 at 0.6667 0.3333 0.2500; neighbours 6 Ca at 3.17 Å
Volume 63.9 Å³ per formula unit, formation energy -85 kcal/mol

CaTe
Space group Pm-3m (No. 221), 2 atoms in the conventional cell
Cell: a = 3.887 Å
Ca ×1 at 0.5000 0.5000 0.5000; neighbours 8 Te at 3.37 Å, 6 Ca at 3.89 Å
Te ×1 at 0.0000 0.0000 0.0000; neighbours 8 Ca at 3.37 Å
Volume 58.7 Å³ per formula unit, formation energy -71 kcal/mol

CaTl3
Space group Pm-3m (No. 221), 4 atoms in the conventional cell
Cell: a = 4.739 Å
Ca ×1 at 0.0000 0.0000 0.0000; neighbours 12 Tl at 3.35 Å
Tl ×3 at 0.0000 0.5000 0.5000; neighbours 8 Tl at 3.35 Å, 4 Ca at 3.35 Å
Volume 106.4 Å³ per formula unit, formation energy -30 kcal/mol

CaYTl2
Space group P4/mmm (No. 123), 4 atoms in the conventional cell
Cell: a = 5.348 Å, c = 3.738 Å
Ca ×1 at 0.5000 0.5000 0.0000; neighbours 8 Tl at 3.26 Å, 2 Ca at 3.74 Å, 4 Y at 3.78 Å
Y ×1 at 0.0000 0.0000 0.0000; neighbours 8 Tl at 3.26 Å, 2 Y at 3.74 Å, 4 Ca at 3.78 Å
Tl ×2 at 0.0000 0.5000 0.5000; neighbours 4 Ca at 3.26 Å, 4 Y at 3.26 Å
Volume 106.9 Å³ per formula unit, formation energy -50 kcal/mol

CaYbTl2
Space group Fm-3m (No. 225), 16 atoms in the conventional cell
Cell: a = 7.631 Å
Ca ×4 at 0.0000 0.0000 0.5000; neighbours 8 Tl at 3.30 Å, 6 Yb at 3.82 Å
Yb ×4 at 0.0000 0.5000 0.5000; neighbours 8 Tl at 3.30 Å, 6 Ca at 3.82 Å
Tl ×8 at 0.7500 0.7500 0.7500; neighbours 4 Ca at 3.30 Å, 4 Yb at 3.30 Å
Volume 111.1 Å³ per formula unit, formation energy -50 kcal/mol

Ca3U
Space group Fm-3m (No. 225), 16 atoms in the conventional cell
Cell: a = 8.473 Å
Ca ×8 at 0.2500 0.7500 0.7500; neighbours 10 Ca at 3.67–4.24 Å, 4 U at 3.67 Å
Ca ×4 at 0.0000 0.5000 0.0000; neighbours 8 Ca at 3.67 Å, 6 U at 4.24 Å
U ×4 at 0.0000 0.5000 0.5000; neighbours 14 Ca at 3.67–4.24 Å
Volume 152.1 Å³ per formula unit, formation energy 49 kcal/mol


Crystal structures (±0.05 eV per atom)

### Ca3V
Space group I4/mmm (No. 139), 8 atoms in the conventional cell
Cell: a = 5.135 Å, c = 10.101 Å
Ca ×4; neighbours 8 Ca at 3.60–3.63 Å, 4 V at 3.60 Å
Ca ×2; neighbours 8 Ca at 3.60 Å, 4 V at 3.63 Å
V ×2; neighbours 12 Ca at 3.60–3.63 Å
Volume 133.2 Å³ per formula unit, formation energy 2.11 eV per formula unit

---

### CaW
Space group Fd-3m (No. 227), 16 atoms in the conventional cell
Cell: a = 6.923 Å
Ca ×8; neighbours 4 Ca at 3.00 Å, 10 W at 3.00–3.46 Å
W ×8; neighbours 10 Ca at 3.00–3.46 Å, 4 W at 3.00 Å
Volume 41.5 Å³ per formula unit, formation energy 2.24 eV per formula unit

---

### Ca3Y
Space group I4/mmm (No. 139), 8 atoms in the conventional cell
Cell: a = 5.454 Å, c = 10.802 Å
Ca ×4; neighbours 4 Y at 3.84 Å, 8 Ca at 3.84–3.86 Å
Ca ×2; neighbours 8 Ca at 3.84 Å, 4 Y at 3.86 Å
Y ×2; neighbours 12 Ca at 3.84–3.86 Å
Volume 160.6 Å³ per formula unit, formation energy 0.58 eV per formula unit

---

### Ca3Y
Space group Pm-3m (No. 221), 4 atoms in the conventional cell
Cell: a = 5.439 Å
Ca ×3; neighbours 8 Ca at 3.85 Å, 4 Y at 3.85 Å
Y ×1; neighbours 12 Ca at 3.85 Å
Volume 160.9 Å³ per formula unit, formation energy 0.57 eV per formula unit

---

### CaYb3
Space group Pm-3m (No. 221), 4 atoms in the conventional cell
Cell: a = 5.474 Å
Ca ×1; neighbours 12 Yb at 3.87 Å
Yb ×3; neighbours 4 Ca at 3.87 Å, 8 Yb at 3.87 Å
Volume 164.0 Å³ per formula unit, formation energy 0.09 eV per formula unit

---

### CaYb3
Space group I4/mmm (No. 139), 8 atoms in the conventional cell
Cell: a = 5.481 Å, c = 10.913 Å
Ca ×2; neighbours 12 Yb at 3.87 Å
Yb ×4; neighbours 4 Ca at 3.87 Å, 8 Yb at 3.87 Å
Yb ×2; neighbours 8 Yb at 3.87 Å, 4 Ca at 3.88 Å
Volume 163.9 Å³ per formula unit, formation energy 0.09 eV per formula unit

---

### CaYb3
Space group Cmmm (No. 65), 8 atoms in the conventional cell
Cell: a = 7.736 Å, b = 10.969 Å, c = 3.862 Å
Ca ×2; neighbours 2 Ca at 3.86 Å, 10 Yb at 3.87 Å
Yb ×4; neighbours 8 Yb at 3.86 Å, 4 Ca at 3.87 Å
Yb ×2; neighbours 10 Yb at 3.86 Å, 2 Ca at 3.87 Å
Volume 163.9 Å³ per formula unit, formation energy 0.08 eV per formula unit

---

### CaZn
Space group Cmcm (No. 63), 8 atoms in the conventional cell
Cell: a = 4.199 Å, b = 11.496 Å, c = 4.397 Å
Ca ×4; neighbours 7 Zn at 3.18–3.32 Å, 10 Ca at 3.86–4.40 Å
Zn ×4; neighbours 2 Zn at 2.65 Å, 7 Ca at 3.18–3.32 Å
Volume 53.1 Å³ per formula unit, formation energy -0.39 eV per formula unit